Mixtures of solids and their lowest-energy products at 0 K (calculated)

WCl4 + 4 Na -> W + 4 NaCl   -1184 ± 17 kJ/mol
2 SiI4 + 4 Nb -> Nb3I8 + NbSi2   -432 ± 30 kJ/mol